# Relaxed crystal structures (calculated, from a machine-learned potential, ±0.05 eV per atom)

### Co3Ni
Space group P-6m2 (No. 187), 4 atoms in the conventional cell
Cell: a = 2.480 Å, c = 8.060 Å
Co ×1 at 0.3333 0.6667 0.0000; neighbours 12 Co at 2.47 Å
Co ×2 at 0.0000 0.0000 0.7508; neighbours 9 Co at 2.47 Å, 3 Ni at 2.48 Å
Ni ×1 at 0.3333 0.6667 0.5000; neighbours 6 Co at 2.48 Å, 6 Ni at 2.48 Å
Volume 42.9 Å³ per formula unit, formation energy -0.02 eV per formula unit

### CoNi
Space group Pm-3m (No. 221), 2 atoms in the conventional cell
Cell: a = 2.794 Å
Co ×1 at 0.0000 0.0000 0.0000; neighbours 8 Ni at 2.42 Å, 6 Co at 2.79 Å
Ni ×1 at 0.5000 0.5000 0.5000; neighbours 8 Co at 2.42 Å, 6 Ni at 2.79 Å
Volume 21.8 Å³ per formula unit, formation energy 0.23 eV per formula unit

* * *

# Relaxed crystal structures (±0.05 eV/atom)

CoNi3
Space group P6_3/mmc (No. 194), 8 atoms in the conventional cell
Cell: a = 4.951 Å, c = 4.037 Å
Co ×2 at 0.6667 0.3333 0.2500; neighbours 12 Ni at 2.47 Å
Ni ×6 at 0.3335 0.1668 0.7500; neighbours 4 Co at 2.47 Å, 8 Ni at 2.47 Å
Volume 42.9 Å³ per formula unit, formation energy 0.010 eV/atom

---

Co2NiO4
Space group Imma (No. 74), 28 atoms in the conventional cell
Cell: a = 5.671 Å, b = 5.856 Å, c = 7.769 Å
Co ×4 at 0.7500 0.7500 0.7500; neighbours 6 O at 1.89 Å
Co ×4 at 0.5000 0.0000 0.5000; neighbours 6 O at 1.90–1.92 Å
Ni ×4 at 0.5000 0.2500 0.8648; neighbours 4 O at 1.93 Å
O ×8 at 0.7195 0.2500 0.4939; neighbours 3 Co at 1.90–1.92 Å, 1 Ni at 1.93 Å
O ×8 at 0.0000 0.9632 0.7569; neighbours 3 Co at 1.89 Å, 1 Ni at 1.93 Å
Volume 64.5 Å³ per formula unit, formation energy −1.291 eV/atom

---

CoNi2O4
Space group P-1 (No. 2), 28 atoms in the conventional cell
Cell: a = 4.817 Å, b = 5.708 Å, c = 9.488 Å, α = 88.90 °, β = 89.19 °, γ = 89.20 °
Co ×2 at 0.2417 0.3755 0.9872; neighbours 6 O at 1.86–1.98 Å
Co ×2 at 0.2576 0.8785 0.5144; neighbours 6 O at 1.86–1.99 Å
Ni ×2 at 0.2555 0.3738 0.5173; neighbours 6 O at 1.88–2.11 Å
Ni ×2 at 0.2453 0.8748 0.2472; neighbours 6 O at 2.03–2.12 Å
Ni ×2 at 0.2452 0.8709 0.9806; neighbours 6 O at 1.90–2.12 Å
Ni ×2 at 0.2529 0.3743 0.2525; neighbours 6 O at 1.99–2.13 Å
O ×2 at 0.4406 0.6336 0.6090; neighbours 1 Co at 1.86 Å, 3 Ni at 1.88–1.99 Å
O ×2 at 0.5966 0.3804 0.8937; neighbours 2 Co at 1.92–1.98 Å, 3 Ni at 2.00–2.12 Å
O ×2 at 0.4031 0.1330 0.1120; neighbours 4 Ni at 1.90–2.12 Å, 1 Co at 1.96 Å
O ×2 at 0.4323 0.1172 0.6101; neighbours 2 Co at 1.87–1.89 Å, 2 Ni at 1.89–2.08 Å
O ×2 at 0.0618 0.6155 0.8868; neighbours 2 Co at 1.86 Å, 2 Ni at 1.95–2.02 Å
O ×2 at 0.1008 0.6331 0.3944; neighbours 4 Ni at 1.90–2.13 Å, 1 Co at 1.99 Å
O ×2 at 0.9090 0.8864 0.6120; neighbours 2 Co at 1.91–1.95 Å, 3 Ni at 2.05–2.11 Å
O ×2 at 0.0659 0.1352 0.8940; neighbours 1 Co at 1.87 Å, 3 Ni at 1.90–2.03 Å
Volume 65.2 Å³ per formula unit, formation energy −1.119 eV/atom

---

Co3NiO8
Space group R-3m (No. 166), 36 atoms in the conventional cell
Cell: a = 5.552 Å, c = 13.651 Å
Co ×9 at 0.8333 0.6667 0.6667; neighbours 6 O at 1.86 Å
Ni ×3 at 0.6667 0.3333 0.8333; neighbours 6 O at 1.87 Å
O ×6 at 0.3333 0.6667 0.9305; neighbours 3 Co at 1.86 Å
O ×18 at 0.3680 0.1840 0.9211; neighbours 2 Co at 1.87 Å, 1 Ni at 1.87 Å
Volume 121.5 Å³ per formula unit, formation energy −0.843 eV/atom

---

Co5NiO12
Space group C2/m (No. 12), 36 atoms in the conventional cell
Cell: a = 4.834 Å, b = 8.414 Å, c = 8.753 Å, β = 90.11 °
Co ×4 at 0.0000 0.1666 0.5000; neighbours 6 O at 1.86 Å
Co ×4 at 0.5000 0.1666 0.0000; neighbours 6 O at 1.86 Å
Co ×2 at 0.5000 0.0000 0.5000; neighbours 6 O at 1.86 Å
Ni ×2 at 0.0000 0.0000 0.0000; neighbours 6 O at 1.87 Å
O ×8 at 0.8331 0.1667 0.8931; neighbours 2 Co at 1.86 Å, 1 Ni at 1.87 Å
O ×8 at 0.8340 0.3333 0.6067; neighbours 3 Co at 1.86 Å
O ×4 at 0.6661 0.5000 0.3933; neighbours 3 Co at 1.86 Å
O ×4 at 0.8336 0.5000 0.8931; neighbours 1 Ni at 1.87 Å, 2 Co at 1.87 Å
Volume 178.0 Å³ per formula unit, formation energy −0.876 eV/atom

---

Co4NiO8
Space group C2/m (No. 12), 26 atoms in the conventional cell
Cell: a = 9.654 Å, b = 5.560 Å, c = 5.824 Å, β = 124.57 °
Co ×2 at 0.5000 0.0000 0.0000; neighbours 6 O at 2.08–2.12 Å
Co ×2 at 0.0000 0.0000 0.5000; neighbours 6 O at 1.91 Å
Co ×4 at 0.7500 0.2500 0.5000; neighbours 6 O at 1.86–1.88 Å
Ni ×2 at 0.5000 0.0000 0.5000; neighbours 6 O at 1.86 Å
O ×4 at 0.2352 0.5000 0.6979; neighbours 2 Co at 1.86 Å, 1 Ni at 1.87 Å
O ×8 at 0.4859 0.2429 0.7059; neighbours 1 Ni at 1.86 Å, 3 Co at 1.88–2.12 Å
O ×4 at 0.2405 0.0000 0.7065; neighbours 4 Co at 1.87–2.08 Å
Volume 128.7 Å³ per formula unit, formation energy −1.077 eV/atom

---

CoNiO3
Space group R-3 (No. 148), 30 atoms in the conventional cell
Cell: a = 4.811 Å, c = 13.076 Å
Co ×6 at 0.6667 0.3333 0.4879; neighbours 6 O at 1.87–1.90 Å
Ni ×6 at 0.0000 0.0000 0.6476; neighbours 6 O at 1.93–2.01 Å
O ×18 at 0.9748 0.6316 0.5805; neighbours 2 Co at 1.87–1.90 Å, 2 Ni at 1.93–2.01 Å
Volume 43.7 Å³ per formula unit, formation energy −1.152 eV/atom

---

Co3NiP4O16
Space group Pm (No. 6), 24 atoms in the conventional cell
Cell: a = 4.730 Å, b = 5.722 Å, c = 9.535 Å, β = 90.17 °
Co ×1 at 0.9476 0.5000 0.7307; neighbours 6 O at 1.84–2.07 Å
Co ×1 at 0.5544 0.5000 0.2305; neighbours 6 O at 1.85–2.10 Å
Co ×1 at 0.4510 0.0000 0.7681; neighbours 6 O at 1.86–2.07 Å
Ni ×1 at 0.0714 0.0000 0.2754; neighbours 6 O at 1.83–2.13 Å
P ×1 at 0.8867 0.0000 0.5862; neighbours 4 O at 1.52–1.56 Å
P ×1 at 0.6157 0.0000 0.0963; neighbours 4 O at 1.53 Å
P ×1 at 0.3845 0.5000 0.9088; neighbours 4 O at 1.52–1.55 Å
P ×1 at 0.1103 0.5000 0.4100; neighbours 4 O at 1.51–1.56 Å
O ×1 at 0.8322 0.0000 0.4286; neighbours 1 P at 1.52 Å, 1 Ni at 1.85 Å
O ×2 at 0.7335 0.2080 0.6585; neighbours 1 P at 1.56 Å, 2 Co at 2.07 Å
O ×1 at 0.7953 0.5000 0.3833; neighbours 1 P at 1.51 Å, 1 Co at 1.85 Å
O ×1 at 0.6994 0.5000 0.8790; neighbours 1 P at 1.52 Å, 1 Co at 1.84 Å
O ×2 at 0.7710 0.2089 0.1646; neighbours 1 P at 1.55 Å, 1 Co at 2.06 Å, 1 Ni at 2.13 Å
O ×1 at 0.6511 0.0000 0.9368; neighbours 1 P at 1.53 Å, 1 Co at 1.86 Å
O ×1 at 0.3418 0.5000 0.0666; neighbours 1 P at 1.52 Å, 1 Co at 1.86 Å
O ×2 at 0.2323 0.7091 0.8380; neighbours 1 P at 1.55 Å, 2 Co at 2.07 Å
O ×1 at 0.2944 0.0000 0.1184; neighbours 1 P at 1.53 Å, 1 Ni at 1.83 Å
O ×1 at 0.2019 0.0000 0.6160; neighbours 1 P at 1.52 Å, 1 Co at 1.87 Å
O ×2 at 0.2627 0.7100 0.3382; neighbours 1 P at 1.56 Å, 1 Ni at 1.98 Å, 1 Co at 2.10 Å
O ×1 at 0.1636 0.5000 0.5669; neighbours 1 P at 1.52 Å, 1 Co at 1.87 Å
Volume 258.1 Å³ per formula unit, formation energy −1.868 eV/atom